Crystal structures (calculated, from a machine-learned potential, ±0.05 eV/atom)

### Cu3NbSe4
Space group P-43m (No. 215), 8 atoms in the conventional cell
Cell: a = 5.618 Å
Nb ×1 at 0.5000 0.5000 0.5000
Cu ×3 at 0.0000 0.5000 0.5000
Se ×4 at 0.7511 0.7511 0.7511
Volume 177.4 Å³ per formula unit, formation energy −0.609 eV/atom

### MgCu2Nd4O8
Space group C2 (No. 5), 30 atoms in the conventional cell
Cell: a = 6.850 Å, b = 12.094 Å, c = 6.370 Å, β = 120.04 °
Nd ×4 at 0.6640 0.6093 0.8015
Nd ×4 at 0.3173 0.3706 0.6825
Mg ×2 at 0.0000 0.6256 0.5000
Cu ×4 at 0.8027 0.3147 0.8962
O ×2 at 0.0000 0.2567 0.5000
O ×2 at 0.5000 0.6901 0.0000
O ×2 at 0.0000 0.7083 0.0000
O ×2 at 0.5000 0.2850 0.5000
O ×4 at 0.6809 0.4401 0.9605
O ×4 at 0.2545 0.5447 0.5111
Volume 228.4 Å³ per formula unit, formation energy −2.819 eV/atom

### Rb2ZnCl4
Space group Pnma (No. 62), 28 atoms in the conventional cell
Cell: a = 9.176 Å, b = 7.114 Å, c = 12.626 Å
Rb ×4 at 0.3752 0.2500 0.0784
Rb ×4 at 0.5184 0.2500 0.6771
Zn ×4 at 0.2765 0.2500 0.4236
Cl ×4 at 0.9792 0.7500 0.9140
Cl ×8 at 0.8227 0.0054 0.6540
Cl ×4 at 0.3158 0.7500 0.0909
Volume 206.0 Å³ per formula unit, formation energy −1.984 eV/atom

### Na2Ga2GeS6
Space group Fdd2 (No. 43), 88 atoms in the conventional cell
Cell: a = 12.520 Å, b = 22.432 Å, c = 7.261 Å
Na ×16 at 0.0838 0.2948 0.0884
Ga ×16 at 0.1093 0.3830 0.5515
Ge ×8 at 0.2500 0.2500 0.5878
S ×16 at 0.2016 0.3258 0.7616
S ×16 at 0.6857 0.3894 0.7686
S ×16 at 0.1394 0.4775 0.6641
Volume 254.9 Å³ per formula unit, formation energy −1.002 eV/atom

### Mg16Al12Ga
Space group Cm (No. 8), 58 atoms in the conventional cell
Cell: a = 10.436 Å, b = 14.672 Å, c = 9.010 Å, β = 124.18 °
Mg ×2 at 0.4958 0.5000 0.6521
Mg ×2 at 0.8111 0.5000 0.7085
Mg ×2 at 0.8536 0.5000 0.3318
Mg ×2 at 0.5014 0.5000 0.0020
Mg ×4 at 0.0394 0.3641 0.0034
Mg ×4 at 0.9431 0.3450 0.6002
Mg ×4 at 0.8430 0.8406 0.3990
Mg ×4 at 0.8273 0.8249 0.0065
Mg ×4 at 0.0133 0.3086 0.3136
Mg ×4 at 0.1981 0.7984 0.6798
Al ×2 at 0.1347 0.5000 0.8264
Al ×2 at 0.3177 0.5000 0.1876
Al ×4 at 0.7662 0.4083 0.9879
Al ×4 at 0.5934 0.4066 0.3660
Al ×4 at 0.2271 0.4066 0.6379
Al ×4 at 0.9945 0.8138 0.8118
Al ×4 at 0.1809 0.8137 0.1813
Ga ×2 at 0.1328 0.5000 0.3164
Volume 570.6 Å³ per formula unit, formation energy −0.033 eV/atom

### EuVO2
Space group Fddd (No. 70), 64 atoms in the conventional cell, origin choice 2
Cell: a = 8.835 Å, b = 8.968 Å, c = 11.576 Å
Eu ×16 at 0.0000 0.2500 0.2500
V ×16 at 0.5000 0.2500 0.2500
O ×32 at 0.2272 0.7308 0.2838
Volume 57.3 Å³ per formula unit, formation energy −2.324 eV/atom

### SnSi2O6
Space group C2/c (No. 15), 36 atoms in the conventional cell
Cell: a = 9.638 Å, b = 8.865 Å, c = 5.324 Å, β = 109.63 °
Si ×8 at 0.3021 0.0841 0.2621
Sn ×4 at 0.5000 0.3920 0.2500
O ×8 at 0.3579 0.0069 0.0388
O ×8 at 0.3525 0.2560 0.3030
O ×8 at 0.1190 0.9311 0.6455
Volume 107.1 Å³ per formula unit, formation energy −2.733 eV/atom

### ZrCu4Ag
Space group F-43m (No. 216), 24 atoms in the conventional cell
Cell: a = 6.934 Å
Zr ×4 at 0.5000 0.5000 0.5000
Cu ×16 at 0.1245 0.6245 0.3755
Ag ×4 at 0.7500 0.2500 0.7500
Volume 83.3 Å³ per formula unit, formation energy −0.139 eV/atom